Crystal structures (computed, machine-learned potential, ±1.2 kcal/mol per atom)

### Cd3Ga5O12
Space group P1 (No. 1), 80 atoms in the conventional cell
Cell: a = 10.227 Å, b = 10.617 Å, c = 10.678 Å, α = 110.06 °, β = 108.19 °, γ = 107.89 °
Cd: neighbours 5 to 8 O at 2.17–2.62 Å
Ga: neighbours 4 to 6 O at 1.80–2.11 Å
O: neighbours 2 Ga at 1.80–2.11 Å, 1 to 2 Cd at 2.17–2.62 Å
Volume 229.1 Å³ per formula unit, formation energy -743 kcal/mol

### GaH4AsO6
Space group Pbca (No. 61), 96 atoms in the conventional cell
Cell: a = 8.794 Å, b = 9.884 Å, c = 10.106 Å
Ga ×8 at 0.8510 0.3178 0.3743; neighbours 6 O at 1.92–2.05 Å
As ×8 at 0.5357 0.1348 0.3469; neighbours 4 O at 1.68 Å
H ×8 at 0.6647 0.4029 0.1881; neighbours 1 O at 0.99 Å
H ×8 at 0.8120 0.3243 0.1314; neighbours 1 O at 0.99 Å
H ×8 at 0.6933 0.5236 0.4412; neighbours 1 O at 0.99 Å
H ×8 at 0.6323 0.4025 0.5331; neighbours 1 O at 0.97 Å
O ×8 at 0.5067 0.1943 0.1937; neighbours 1 As at 1.68 Å, 1 Ga at 1.96 Å
O ×8 at 0.5041 0.9676 0.3588; neighbours 1 As at 1.68 Å, 1 Ga at 1.96 Å
O ×8 at 0.4135 0.2167 0.4470; neighbours 1 As at 1.68 Å, 1 Ga at 1.92 Å
O ×8 at 0.7170 0.1619 0.3921; neighbours 1 As at 1.68 Å, 1 Ga at 1.95 Å
O ×8 at 0.7734 0.3837 0.2028; neighbours 2 H at 0.99 Å, 1 Ga at 1.97 Å
O ×8 at 0.6704 0.4261 0.4460; neighbours 2 H at 0.97–0.99 Å, 1 Ga at 2.05 Å
Volume 109.8 Å³ per formula unit, formation energy -412 kcal/mol

### SmCo5
Space group P6/mmm (No. 191), 6 atoms in the conventional cell
Cell: a = 4.968 Å, c = 3.943 Å
Sm ×1 at 0.0000 0.0000 0.0000; neighbours 18 Co at 2.87–3.17 Å, 2 Sm at 3.94 Å
Co ×2 at 0.3333 0.6667 0.0000; neighbours 9 Co at 2.44–2.87 Å, 3 Sm at 2.87 Å
Co ×3 at 0.5000 0.0000 0.5000; neighbours 8 Co at 2.44–2.48 Å, 4 Sm at 3.17 Å
Volume 84.3 Å³ per formula unit, formation energy -11 kcal/mol

* * *

Crystal structures (±5 kJ/mol per atom)

LiV4OF11
Space group P1 (No. 1), 17 atoms in the conventional cell
Cell: a = 5.033 Å, b = 5.372 Å, c = 7.404 Å, α = 95.01 °, β = 90.92 °, γ = 90.54 °
Li ×1 at 0.0035 0.5851 0.1900; neighbours 5 F at 1.96–2.30 Å, 1 O at 1.96 Å
V ×1 at 0.0062 0.0038 0.5050; neighbours 6 F at 1.88–2.02 Å
V ×1 at 0.5078 0.4990 0.4997; neighbours 6 F at 1.91–1.98 Å
V ×1 at 0.4799 0.4822 0.9962; neighbours 1 O at 1.81 Å, 5 F at 1.94–2.03 Å
V ×1 at 0.0040 0.0213 0.0014; neighbours 1 O at 1.81 Å, 5 F at 1.91–2.03 Å
O ×1 at 0.1900 0.3087 0.0575; neighbours 2 V at 1.81 Å, 1 Li at 1.96 Å
F ×1 at 0.8848 0.9953 0.2582; neighbours 2 V at 1.91–2.02 Å, 1 Li at 2.30 Å
F ×1 at 0.8192 0.3190 0.5618; neighbours 2 V at 1.92–1.96 Å
F ×1 at 0.8071 0.6878 0.9654; neighbours 2 V at 2.00–2.03 Å, 1 Li at 2.04 Å
F ×1 at 0.6827 0.1763 0.9305; neighbours 2 V at 1.91–1.97 Å
F ×1 at 0.6929 0.8141 0.5530; neighbours 2 V at 1.92 Å
F ×1 at 0.6398 0.4948 0.2502; neighbours 1 Li at 1.96 Å, 2 V at 1.97–2.03 Å
F ×1 at 0.3880 0.5086 0.7432; neighbours 2 V at 1.91–1.94 Å
F ×1 at 0.3153 0.1881 0.4429; neighbours 2 V at 1.92 Å
F ×1 at 0.2820 0.7934 0.0711; neighbours 2 V at 1.96–2.00 Å, 1 Li at 2.04 Å
F ×1 at 0.1881 0.6793 0.4259; neighbours 2 V at 1.98–2.02 Å, 1 Li at 1.99 Å
F ×1 at 0.1238 0.9898 0.7456; neighbours 2 V at 1.88–1.99 Å
Volume 199.4 Å³ per formula unit, formation energy -5061 kJ/mol

F2
Space group P1 (No. 1), 4 atoms in the conventional cell
Cell: a = 3.137 Å, b = 3.949 Å, c = 5.725 Å, α = 98.66 °, β = 99.99 °, γ = 108.35 °
F ×1 at 0.1554 0.1310 0.8243
F ×1 at 0.3408 0.3690 0.6777
F ×1 at 0.7136 0.8831 0.1873
F ×1 at 0.7901 0.6169 0.3108
Volume 32.3 Å³ per formula unit, formation energy -7 kJ/mol

CsVWO6
Space group Cc (No. 9), 36 atoms in the conventional cell
Cell: a = 10.040 Å, b = 9.989 Å, c = 7.263 Å, β = 133.30 °
Cs ×4 at 0.5254 0.8780 0.7962; neighbours 18 O at 3.05–3.98 Å
V ×4 at 0.2807 0.2577 0.5409; neighbours 6 O at 1.64–2.24 Å
W ×4 at 0.0128 0.0052 0.0283; neighbours 6 O at 1.77–2.15 Å
O ×4 at 0.4889 0.4320 0.2344; neighbours 2 W at 1.82–2.07 Å, 3 Cs at 3.11–3.98 Å
O ×4 at 0.4845 0.8112 0.2288; neighbours 2 V at 1.64–2.24 Å, 3 Cs at 3.13–3.91 Å
O ×4 at 0.8008 0.1262 0.2293; neighbours 1 V at 1.70 Å, 1 W at 2.15 Å, 3 Cs at 3.12–3.95 Å
O ×4 at 0.1819 0.1266 0.2370; neighbours 1 W at 1.77 Å, 1 V at 2.14 Å, 3 Cs at 3.17–3.92 Å
O ×4 at 0.1657 0.1251 0.5818; neighbours 1 W at 1.84 Å, 1 V at 1.91 Å, 3 Cs at 3.72–3.78 Å
O ×4 at 0.8091 0.1230 0.8732; neighbours 1 V at 1.86 Å, 1 W at 1.92 Å, 3 Cs at 3.05–3.63 Å
Volume 132.5 Å³ per formula unit, formation energy -2066 kJ/mol

LiMnVH2P2O10
Space group P-1 (No. 2), 34 atoms in the conventional cell
Cell: a = 6.773 Å, b = 7.304 Å, c = 7.710 Å, α = 62.53 °, β = 89.34 °, γ = 88.41 °
Li ×2 at 0.8325 0.6121 0.2424; neighbours 5 O at 1.95–2.24 Å
Mn ×1 at 0.0000 0.0000 0.0000; neighbours 6 O at 1.91–2.12 Å
Mn ×1 at 0.5000 0.5000 0.5000; neighbours 6 O at 1.89–2.15 Å
V ×2 at 0.7463 0.7565 0.7481; neighbours 6 O at 1.84–2.08 Å
P ×2 at 0.4010 0.7257 0.0540; neighbours 4 O at 1.51–1.55 Å
P ×2 at 0.9049 0.2272 0.5370; neighbours 4 O at 1.51–1.56 Å
H ×2 at 0.9617 0.3163 0.0253; neighbours 1 O at 0.98 Å
H ×2 at 0.6071 0.8774 0.4316; neighbours 1 O at 0.97 Å
O ×2 at 0.9458 0.8190 0.3036; neighbours 1 P at 1.51 Å, 1 Li at 1.96 Å, 1 Mn at 2.12 Å
O ×2 at 0.9960 0.6849 0.6679; neighbours 1 P at 1.56 Å, 1 V at 1.93 Å, 1 Li at 2.24 Å
O ×2 at 0.5466 0.6568 0.2248; neighbours 1 P at 1.53 Å, 1 Mn at 1.92 Å, 1 Li at 1.95 Å
O ×2 at 0.2690 0.9036 0.0367; neighbours 1 P at 1.51 Å, 1 Mn at 1.91 Å
O ×2 at 0.9181 0.7647 0.9662; neighbours 1 H at 0.98 Å, 1 Mn at 1.95 Å, 1 Li at 1.98 Å, 1 V at 2.08 Å
O ×2 at 0.7646 0.4043 0.5176; neighbours 1 P at 1.53 Å, 1 Mn at 1.89 Å, 1 Li at 2.02 Å
O ×2 at 0.6092 0.7455 0.5487; neighbours 1 H at 0.97 Å, 1 V at 1.84 Å, 1 Mn at 2.15 Å
O ×2 at 0.2766 0.5446 0.0740; neighbours 1 P at 1.53 Å, 1 V at 1.99 Å
O ×2 at 0.4729 0.1962 0.1347; neighbours 1 P at 1.55 Å, 1 V at 1.84 Å
O ×2 at 0.2148 0.9619 0.4288; neighbours 1 P at 1.53 Å, 1 V at 1.90 Å
Volume 169.1 Å³ per formula unit, formation energy -3666 kJ/mol

Tb5Ru2O12
Space group C2/m (No. 12), 38 atoms in the conventional cell
Cell: a = 12.343 Å, b = 5.775 Å, c = 7.311 Å, β = 107.38 °
Tb ×4 at 0.8094 0.5000 0.6665; neighbours 7 O at 2.27–2.39 Å
Tb ×4 at 0.8048 0.5000 0.1432; neighbours 7 O at 2.30–2.37 Å
Tb ×2 at 0.0000 0.0000 0.0000; neighbours 6 O at 2.25–2.31 Å
Ru ×4 at 0.0000 0.7634 0.5000; neighbours 6 O at 1.95–2.03 Å, 1 Ru at 2.73 Å
O ×8 at 0.8465 0.7498 0.9260; neighbours 4 Tb at 2.30–2.32 Å
O ×8 at 0.6652 0.7594 0.5842; neighbours 1 Ru at 1.95 Å, 3 Tb at 2.27–2.39 Å
O ×4 at 0.5005 0.5000 0.3078; neighbours 2 Ru at 1.96 Å, 1 Tb at 2.25 Å
O ×4 at 0.5003 0.0000 0.6839; neighbours 2 Ru at 2.03 Å, 2 Tb at 2.32–2.36 Å
Volume 248.7 Å³ per formula unit, formation energy -5455 kJ/mol

Zr4N2O5
Space group P1 (No. 1), 44 atoms in the conventional cell
Cell: a = 8.741 Å, b = 8.764 Å, c = 8.771 Å, α = 109.37 °, β = 109.52 °, γ = 109.26 °
Zr ×1 at 0.5230 0.7918 0.7917; neighbours 5 O at 2.12–2.27 Å, 2 N at 2.14–2.19 Å
Zr ×1 at 0.2571 0.5078 0.2968; neighbours 6 O at 2.12–2.20 Å, 1 N at 2.19 Å
Zr ×1 at 0.5433 0.5019 0.0362; neighbours 3 N at 2.07–2.15 Å, 3 O at 2.14–2.22 Å
Zr ×1 at 0.7409 0.7402 0.5237; neighbours 2 N at 2.08–2.23 Å, 5 O at 2.13–2.29 Å
Zr ×1 at 0.2875 0.0455 0.7960; neighbours 2 N at 2.11–2.21 Å, 5 O at 2.13–2.27 Å
Zr ×1 at 0.0018 0.0051 0.0019; neighbours 6 O at 2.17–2.43 Å, 2 N at 2.18–2.20 Å
Zr ×1 at 0.7746 0.2596 0.9882; neighbours 5 O at 2.10–2.33 Å, 2 N at 2.14–2.19 Å
Zr ×1 at 0.0127 0.7327 0.2214; neighbours 5 O at 2.07–2.30 Å, 2 N at 2.15–2.17 Å
Zr ×1 at 0.2264 0.2174 0.4986; neighbours 2 N at 2.14–2.21 Å, 5 O at 2.14–2.24 Å
Zr ×1 at 0.7572 0.9592 0.2490; neighbours 4 O at 2.14–2.27 Å, 3 N at 2.15–2.24 Å
Zr ×1 at 0.4956 0.9891 0.4965; neighbours 7 O at 2.15–2.32 Å, 1 N at 2.20 Å
Zr ×1 at 0.9931 0.2087 0.7237; neighbours 4 O at 2.12–2.25 Å, 3 N at 2.16–2.26 Å
Zr ×1 at 0.2838 0.7845 0.0225; neighbours 2 N at 2.11–2.20 Å, 5 O at 2.14–2.28 Å
Zr ×1 at 0.7936 0.4973 0.7539; neighbours 2 N at 2.12–2.21 Å, 5 O at 2.13–2.27 Å
Zr ×1 at 0.4997 0.2668 0.2836; neighbours 6 O at 2.11–2.21 Å, 1 N at 2.19 Å
Zr ×1 at 0.0360 0.4940 0.5427; neighbours 2 N at 2.05–2.13 Å, 4 O at 2.12–2.21 Å
N ×1 at 0.9989 0.9690 0.7402; neighbours 4 Zr at 2.08–2.21 Å
N ×1 at 0.2880 0.2832 0.7855; neighbours 4 Zr at 2.11–2.26 Å
N ×1 at 0.2659 0.7330 0.2357; neighbours 4 Zr at 2.11–2.20 Å
N ×1 at 0.7552 0.5007 0.9813; neighbours 4 Zr at 2.07–2.19 Å
N ×1 at 0.5007 0.7189 0.0027; neighbours 4 Zr at 2.15–2.20 Å
N ×1 at 0.9795 0.2274 0.4803; neighbours 4 Zr at 2.05–2.16 Å
N ×1 at 0.7827 0.4966 0.4985; neighbours 4 Zr at 2.13–2.23 Å
N ×1 at 0.7723 0.0328 0.0310; neighbours 4 Zr at 2.14–2.24 Å
O ×1 at 0.2509 0.7702 0.7484; neighbours 4 Zr at 2.12–2.28 Å
O ×1 at 0.2753 0.0281 0.0284; neighbours 4 Zr at 2.12–2.26 Å
O ×1 at 0.7985 0.7370 0.2991; neighbours 4 Zr at 2.18–2.25 Å
O ×1 at 0.5612 0.2646 0.0640; neighbours 4 Zr at 2.16–2.27 Å
O ×1 at 0.0047 0.4995 0.2890; neighbours 4 Zr at 2.16–2.33 Å
O ×1 at 0.5007 0.7587 0.5298; neighbours 4 Zr at 2.14–2.18 Å
O ×1 at 0.2267 0.9640 0.5055; neighbours 4 Zr at 2.20–2.32 Å
O ×1 at 0.7287 0.9641 0.4852; neighbours 4 Zr at 2.13–2.20 Å
O ×1 at 0.4777 0.4997 0.2506; neighbours 4 Zr at 2.12–2.29 Å
O ×1 at 0.5173 0.0294 0.7636; neighbours 4 Zr at 2.10–2.19 Å
O ×1 at 0.0030 0.9713 0.2417; neighbours 4 Zr at 2.07–2.22 Å
O ×1 at 0.0441 0.2900 0.0106; neighbours 4 Zr at 2.18–2.37 Å
O ×1 at 0.0194 0.7595 0.9864; neighbours 4 Zr at 2.13–2.17 Å
O ×1 at 0.7648 0.2368 0.7338; neighbours 4 Zr at 2.12–2.22 Å
O ×1 at 0.4992 0.2631 0.5325; neighbours 4 Zr at 2.18–2.30 Å
O ×1 at 0.7194 0.7127 0.7581; neighbours 4 Zr at 2.12–2.43 Å
O ×1 at 0.0588 0.5031 0.7975; neighbours 4 Zr at 2.15–2.25 Å
O ×1 at 0.5402 0.0391 0.2704; neighbours 4 Zr at 2.11–2.29 Å
O ×1 at 0.2949 0.5006 0.5543; neighbours 4 Zr at 2.19–2.27 Å
O ×1 at 0.2398 0.2451 0.2645; neighbours 4 Zr at 2.16–2.18 Å
Volume 129.7 Å³ per formula unit, formation energy -3315 kJ/mol